In bromides (calculated, ±0.03 eV per atom of the compound)

In5Br7: Br per In 1.40; formation energy per In -2.00 eV; formation energy per Br -1.43 eV. In2Br3: Br per In 1.50; formation energy per In -2.13 eV; formation energy per Br -1.42 eV. In4Br7: Br per In 1.75; formation energy per In -2.40 eV; formation energy per Br -1.37 eV. InBr2: Br per In 2.00; formation energy per In -2.72 eV; formation energy per Br -1.36 eV. InBr3: Br per In 3.00; formation energy per In -3.95 eV; formation energy per Br -1.32 eV.

4 In5Br7 + Br2 -> 10 In2Br3: -2.56 ± 0.8 eV, or -1.28 per Br
2 In4Br7 + Br2 → 8 InBr2: -2.56 ± 0.5 eV, or -1.28 per Br
2 InBr2 + Br2 → 2 InBr3: -2.46 ± 0.16 eV, or -1.23 per Br

---

In chlorides

compound,Cl per In,formation energy per In (eV),formation energy per Cl (eV)
InCl,1.00,−1.88,−1.88
In2Cl3,1.50,−2.84,−1.89
In5Cl9,1.80,−3.35,−1.86
InCl2,2.00,−3.64,−1.82

4 InCl + Cl2 → 2 In2Cl3: −3.84 ± 0.2 eV, or −1.92 per Cl
2 In5Cl9 + Cl2 → 10 InCl2: −2.87 ± 0.6 eV, or −1.44 per Cl